Relaxed crystal structures (computed, ±1.2 kcal/mol per atom)

### GeSb4Te4
Space group P-3m1 (No. 164), 9 atoms in the conventional cell
Cell: a = 4.248 Å, c = 17.217 Å
Ge ×1; neighbours 6 Te at 2.96 Å
Sb ×2; neighbours 3 Sb at 2.90 Å
Sb ×2; neighbours 6 Te at 2.99–3.16 Å
Te ×2; neighbours 3 Ge at 2.96 Å, 3 Sb at 3.16 Å
Te ×2; neighbours 3 Sb at 2.99 Å
Volume 269.1 Å³ per formula unit, formation energy -15 kcal/mol

### Ba3Mg7La9Nb5O36
Space group P1 (No. 1), 60 atoms in the conventional cell
Cell: a = 5.630 Å, b = 7.981 Å, c = 16.992 Å, α = 89.93 °, β = 90.00 °, γ = 89.89 °
Ba ×1; neighbours 12 O at 2.64–3.09 Å
Ba ×1; neighbours 12 O at 2.63–3.08 Å
Ba ×1; neighbours 12 O at 2.62–3.30 Å
La ×1; neighbours 10 O at 2.43–3.33 Å
La ×1; neighbours 12 O at 2.42–3.39 Å
La ×1; neighbours 12 O at 2.43–3.41 Å
La ×1; neighbours 10 O at 2.43–3.24 Å
La ×1; neighbours 12 O at 2.28–3.34 Å
La ×1; neighbours 11 O at 2.36–3.31 Å
La ×1; neighbours 12 O at 2.44–3.32 Å
La ×1; neighbours 11 O at 2.34–3.30 Å
La ×1; neighbours 12 O at 2.33–3.41 Å
Mg ×1; neighbours 6 O at 2.02–2.12 Å
Mg ×1; neighbours 6 O at 2.07–2.11 Å
Mg ×1; neighbours 6 O at 2.07–2.11 Å
Mg ×1; neighbours 6 O at 2.05–2.12 Å
Mg ×1; neighbours 6 O at 2.01–2.14 Å
Mg ×1; neighbours 6 O at 2.02–2.10 Å
Mg ×1; neighbours 6 O at 2.05–2.10 Å
Nb ×1; neighbours 6 O at 1.96–2.01 Å
Nb ×1; neighbours 6 O at 1.95–2.01 Å
Nb ×1; neighbours 6 O at 1.95–2.01 Å
Nb ×1; neighbours 6 O at 1.96–2.03 Å
Nb ×1; neighbours 6 O at 1.96–2.00 Å
O ×1; neighbours 1 Nb at 2.00 Å, 1 Mg at 2.08 Å, 2 La at 2.45–2.73 Å, 1 Ba at 2.96 Å
O ×1; neighbours 1 Nb at 1.96 Å, 1 Mg at 2.12 Å, 3 La at 2.45–3.27 Å, 1 Ba at 2.74 Å
O ×1; neighbours 1 Nb at 2.01 Å, 1 Mg at 2.12 Å, 4 La at 2.42–3.23 Å
O ×1; neighbours 1 Nb at 1.98 Å, 1 Mg at 2.11 Å, 3 La at 2.53–3.36 Å, 1 Ba at 2.88 Å
O ×1; neighbours 1 Nb at 1.97 Å, 1 Mg at 2.11 Å, 2 Ba at 2.69–3.04 Å, 2 La at 2.71–2.76 Å
O ×1; neighbours 1 Nb at 1.97 Å, 1 Mg at 2.08 Å, 3 La at 2.62–3.39 Å, 1 Ba at 2.85 Å
O ×1; neighbours 1 Nb at 2.01 Å, 1 Mg at 2.07 Å, 3 La at 2.42–3.25 Å, 1 Ba at 3.08 Å
O ×1; neighbours 1 Nb at 1.95 Å, 1 Mg at 2.08 Å, 2 La at 2.54–3.33 Å, 2 Ba at 2.64–3.00 Å
O ×1; neighbours 1 Nb at 1.99 Å, 1 Mg at 2.11 Å, 2 La at 2.65–2.80 Å, 2 Ba at 2.68–3.02 Å
O ×1; neighbours 1 Nb at 1.97 Å, 1 Mg at 2.11 Å, 2 La at 2.56–3.32 Å, 2 Ba at 2.80–2.84 Å
O ×1; neighbours 1 Nb at 1.98 Å, 1 Mg at 2.08 Å, 2 La at 2.46–2.68 Å, 1 Ba at 2.95 Å
O ×1; neighbours 1 Nb at 1.99 Å, 1 Mg at 2.09 Å, 2 La at 2.62–2.86 Å, 2 Ba at 2.65–3.09 Å
O ×1; neighbours 1 Nb at 2.01 Å, 1 Mg at 2.07 Å, 2 La at 2.43–3.22 Å, 2 Ba at 2.81–2.95 Å
O ×1; neighbours 1 Nb at 1.95 Å, 1 Mg at 2.07 Å, 2 La at 2.60–3.14 Å, 2 Ba at 2.63–3.00 Å
O ×1; neighbours 1 Nb at 1.97 Å, 1 Mg at 2.10 Å, 1 La at 2.48 Å, 2 Ba at 2.82–2.86 Å
O ×1; neighbours 1 Nb at 1.96 Å, 1 Mg at 2.06 Å, 1 Ba at 2.62 Å, 3 La at 2.64–3.17 Å
O ×1; neighbours 1 Nb at 2.01 Å, 1 Mg at 2.09 Å, 2 La at 2.61–2.82 Å, 2 Ba at 2.66–3.05 Å
O ×1; neighbours 1 Nb at 1.97 Å, 1 Mg at 2.12 Å, 1 La at 2.46 Å, 2 Ba at 2.79–2.89 Å
O ×1; neighbours 1 Nb at 1.99 Å, 1 Mg at 2.08 Å, 3 La at 2.43–3.30 Å, 1 Ba at 2.72 Å
O ×1; neighbours 1 Nb at 1.97 Å, 1 Mg at 2.11 Å, 2 La at 2.58–3.35 Å, 2 Ba at 2.62–3.04 Å
O ×1; neighbours 1 Nb at 1.99 Å, 1 Mg at 2.09 Å, 3 La at 2.57–3.08 Å, 1 Ba at 3.30 Å
O ×1; neighbours 1 Nb at 1.97 Å, 1 Mg at 2.10 Å, 4 La at 2.56–3.34 Å
O ×1; neighbours 1 Nb at 1.99 Å, 1 Mg at 2.10 Å, 2 La at 2.48–3.41 Å, 2 Ba at 2.80–2.85 Å
O ×1; neighbours 1 Nb at 2.03 Å, 1 Mg at 2.09 Å, 3 La at 2.49–2.91 Å, 1 Ba at 3.29 Å
O ×1; neighbours 1 Nb at 2.00 Å, 1 Mg at 2.14 Å, 3 La at 2.42–3.22 Å, 1 Ba at 2.97 Å
O ×1; neighbours 1 Nb at 1.97 Å, 1 Mg at 2.06 Å, 4 La at 2.44–3.23 Å
O ×1; neighbours 2 Mg at 2.01–2.06 Å, 4 La at 2.28–3.28 Å
O ×1; neighbours 2 Mg at 2.03–2.06 Å, 4 La at 2.34–3.31 Å
O ×1; neighbours 1 Nb at 1.96 Å, 1 Mg at 2.05 Å, 1 Ba at 2.62 Å, 3 La at 2.74–3.32 Å
O ×1; neighbours 1 Nb at 1.97 Å, 1 Mg at 2.09 Å, 3 La at 2.43–2.96 Å
O ×1; neighbours 2 Mg at 2.02–2.07 Å, 4 La at 2.36–3.31 Å
O ×1; neighbours 2 Mg at 2.03–2.10 Å, 4 La at 2.36–3.30 Å
O ×1; neighbours 1 Nb at 1.99 Å, 1 Mg at 2.10 Å, 3 La at 2.43–2.91 Å
O ×1; neighbours 2 Mg at 2.02–2.06 Å, 4 La at 2.33–3.27 Å
O ×1; neighbours 2 Mg at 2.01–2.05 Å, 4 La at 2.39–3.18 Å
O ×1; neighbours 1 Nb at 1.98 Å, 1 Mg at 2.10 Å, 4 La at 2.51–3.41 Å
Volume 763.4 Å³ per formula unit, formation energy -4709 kcal/mol

### NaCrH12S2O8
Space group P1 (No. 1), 96 atoms in the conventional cell
Cell: a = 9.947 Å, b = 10.127 Å, c = 10.408 Å, α = 91.78 °, β = 92.23 °, γ = 97.00 °
Na: neighbours 4 O at 2.18–2.59 Å
Cr: neighbours 2 to 4 O at 1.83–2.43 Å, 2 to 8 H at 1.89–2.06 Å
H: neighbours 0 to 1 H at 0.74 Å, 0 to 1 Cr at 1.89–2.06 Å
S: neighbours 4 O at 1.42–1.58 Å
O: neighbours 1 S at 1.42–1.58 Å, 0 to 1 Na at 2.18–2.59 Å, 0 to 2 Cr at 1.83–2.43 Å
Volume 259.8 Å³ per formula unit, formation energy -434 kcal/mol

### Li4MnCrO6
Space group C2 (No. 5), 96 atoms in the conventional cell
Cell: a = 4.948 Å, b = 8.457 Å, c = 18.907 Å, β = 95.84 °
Li ×4; neighbours 6 O at 2.01–2.14 Å
Li ×2; neighbours 6 O at 2.01–2.08 Å
Li ×4; neighbours 6 O at 2.03–2.14 Å
Li ×4; neighbours 6 O at 2.01–2.16 Å
Li ×2; neighbours 6 O at 2.01–2.08 Å
Li ×4; neighbours 6 O at 2.01–2.24 Å
Li ×4; neighbours 6 O at 2.01–2.18 Å
Li ×4; neighbours 6 O at 2.01–2.24 Å
Li ×4; neighbours 6 O at 2.01–2.08 Å
Mn ×4; neighbours 6 O at 1.88–1.92 Å
Mn ×2; neighbours 6 O at 1.88–1.91 Å
Mn ×2; neighbours 6 O at 1.88–1.91 Å
Cr ×4; neighbours 6 O at 1.85–1.95 Å
Cr ×2; neighbours 6 O at 1.85–1.95 Å
Cr ×2; neighbours 6 O at 1.85–1.95 Å
O ×4; neighbours 1 Mn at 1.90 Å, 1 Cr at 1.94 Å, 4 Li at 2.01–2.08 Å
O ×4; neighbours 1 Mn at 1.91 Å, 1 Cr at 1.93 Å, 4 Li at 2.01–2.09 Å
O ×4; neighbours 1 Mn at 1.88 Å, 1 Cr at 1.95 Å, 4 Li at 2.01–2.14 Å
O ×4; neighbours 1 Mn at 1.89 Å, 1 Cr at 1.95 Å, 4 Li at 2.01–2.13 Å
O ×4; neighbours 1 Cr at 1.85 Å, 1 Mn at 1.91 Å, 4 Li at 2.03–2.18 Å
O ×4; neighbours 1 Cr at 1.85 Å, 1 Mn at 1.91 Å, 4 Li at 2.04–2.24 Å
O ×4; neighbours 1 Mn at 1.88 Å, 1 Cr at 1.95 Å, 4 Li at 2.01–2.14 Å
O ×4; neighbours 1 Cr at 1.85 Å, 1 Mn at 1.91 Å, 4 Li at 2.03–2.17 Å
O ×4; neighbours 1 Mn at 1.88 Å, 1 Cr at 1.95 Å, 4 Li at 2.01–2.13 Å
O ×4; neighbours 1 Cr at 1.85 Å, 1 Mn at 1.92 Å, 4 Li at 2.04–2.24 Å
O ×4; neighbours 1 Mn at 1.90 Å, 1 Cr at 1.94 Å, 4 Li at 2.01–2.08 Å
O ×4; neighbours 1 Mn at 1.90 Å, 1 Cr at 1.94 Å, 4 Li at 2.01–2.09 Å
Volume 98.4 Å³ per formula unit, formation energy -615 kcal/mol

### TlCeP2S7
Space group P2_1/c (No. 14), 44 atoms in the conventional cell
Cell: a = 9.621 Å, b = 12.239 Å, c = 9.004 Å, β = 90.41 °
Ce ×4; neighbours 8 S at 2.90–3.05 Å
Tl ×4; neighbours 8 S at 3.18–3.44 Å
P ×4; neighbours 4 S at 2.00–2.12 Å
P ×4; neighbours 4 S at 2.02–2.11 Å
S ×4; neighbours 1 P at 2.03 Å, 2 Ce at 3.02–3.05 Å
S ×4; neighbours 1 P at 2.01 Å, 1 Ce at 2.91 Å, 2 Tl at 3.22–3.31 Å
S ×4; neighbours 1 P at 2.00 Å, 1 Ce at 2.97 Å, 1 Tl at 3.34 Å
S ×4; neighbours 1 P at 2.02 Å, 1 Ce at 2.93 Å, 2 Tl at 3.42–3.44 Å
S ×4; neighbours 1 P at 2.03 Å, 2 Ce at 2.92–2.96 Å
S ×4; neighbours 2 P at 2.11 Å, 1 Tl at 3.41 Å
S ×4; neighbours 1 P at 2.02 Å, 1 Ce at 2.90 Å, 2 Tl at 3.18–3.29 Å
Volume 265.0 Å³ per formula unit, formation energy -227 kcal/mol

### TiVH4
Space group R-3m (No. 166), 18 atoms in the conventional cell
Cell: a = 3.049 Å, c = 14.872 Å
Ti ×3; neighbours 8 H at 1.88–1.90 Å
V ×3; neighbours 8 H at 1.82–1.85 Å
H ×6; neighbours 1 V at 1.82 Å, 3 Ti at 1.88 Å
H ×6; neighbours 3 V at 1.85 Å, 1 Ti at 1.90 Å
Volume 39.9 Å³ per formula unit, formation energy -48 kcal/mol

### Cs2AgTaCl6
Space group Fm-3m (No. 225), 40 atoms in the conventional cell
Cell: a = 10.349 Å
Cs ×8; neighbours 12 Cl at 3.66 Å
Ta ×4; neighbours 6 Cl at 2.47 Å
Ag ×4; neighbours 6 Cl at 2.70 Å
Cl ×24; neighbours 1 Ta at 2.47 Å, 1 Ag at 2.70 Å, 4 Cs at 3.66 Å
Volume 277.1 Å³ per formula unit, formation energy -373 kcal/mol

### Sm3SbO3
Space group C2/m (No. 12), 28 atoms in the conventional cell
Cell: a = 13.372 Å, b = 3.888 Å, c = 11.928 Å, β = 118.53 °
Sm ×4; neighbours 4 O at 2.25–2.46 Å, 2 Sb at 3.22 Å
Sm ×4; neighbours 4 O at 2.24–2.35 Å, 2 Sb at 3.28 Å
Sm ×4; neighbours 4 O at 2.28–2.64 Å, 4 Sb at 3.41 Å
Sb ×4; neighbours 8 Sm at 3.22–3.42 Å
O ×4; neighbours 4 Sm at 2.30–2.46 Å
O ×4; neighbours 4 Sm at 2.25–2.64 Å
O ×4; neighbours 4 Sm at 2.24–2.31 Å
Volume 136.2 Å³ per formula unit, formation energy -497 kcal/mol